# Crystal structure (calculated, from a machine-learned potential, ±0.05 eV per atom)

### Ni2AuIn
Space group Fm-3m (No. 225), 16 atoms in the conventional cell
Cell: a = 6.098 Å
In ×4 at 0.5000 0.0000 0.0000; neighbours 8 Ni at 2.64 Å, 6 Au at 3.05 Å
Ni ×8 at 0.7500 0.2500 0.2500; neighbours 4 Au at 2.64 Å, 4 In at 2.64 Å, 6 Ni at 3.05 Å
Au ×4 at 0.0000 0.0000 0.0000; neighbours 8 Ni at 2.64 Å, 6 In at 3.05 Å
Volume 56.7 Å³ per formula unit, formation energy −0.71 eV per formula unit

# Crystal structures (±0.07 eV per atom)

### InAuO2
Space group P6_3/mmc (No. 194), 8 atoms in the conventional cell
Cell: a = 3.286 Å, c = 12.304 Å
In ×2 at 0.0000 0.0000 0.5000
Au ×2 at 0.3333 0.6667 0.2500
O ×4 at 0.6667 0.3333 0.9155
Volume 57.5 Å³ per formula unit, formation energy -4.69 eV per formula unit
Same arrangement of atoms: AgInO2, CuVO2, CuScO2, CuGaO2

### Pd2AuIn
Space group Fm-3m (No. 225), 16 atoms in the conventional cell
Cell: a = 6.355 Å
In ×4 at 0.5000 0.5000 0.5000
Pd ×8 at 0.7500 0.7500 0.7500
Au ×4 at 0.0000 0.0000 0.0000
Volume 64.2 Å³ per formula unit, formation energy -2.03 eV per formula unit
Same arrangement of atoms: YErRu2, Sc2OsGa, Ta2NbRu, FeRu2Ga

### YPdAuIn
Space group F-43m (No. 216), 16 atoms in the conventional cell
Cell: a = 6.769 Å
Y ×4 at 0.7500 0.2500 0.2500
In ×4 at 0.2500 0.2500 0.2500
Pd ×4 at 0.0000 0.0000 0.0000
Au ×4 at 0.5000 0.5000 0.5000
Volume 77.5 Å³ per formula unit, formation energy -3.26 eV per formula unit
Same arrangement of atoms: TiFeCoAs, MnFeCoGe, CrFeCoSi, ScCoNiSn

### PmAu2In
Space group Fm-3m (No. 225), 16 atoms in the conventional cell
Cell: a = 6.957 Å
Pm ×4 at 0.0000 0.0000 0.0000
In ×4 at 0.0000 0.5000 0.0000
Au ×8 at 0.7500 0.2500 0.2500
Volume 84.2 Å³ per formula unit, formation energy -2.87 eV per formula unit
Same arrangement of atoms: PaNi2Sn, Li2YbSi, YbSmPd2, CeAu2Zn

### PrAu2In4
Space group Pnma (No. 62), 28 atoms in the conventional cell
Cell: a = 18.288 Å, b = 4.597 Å, c = 7.308 Å
Pr ×4 at 0.1413 0.7500 0.5237
In ×4 at 0.1889 0.2500 0.2352
In ×4 at 0.9329 0.2500 0.0149
In ×4 at 0.6846 0.2500 0.6746
In ×4 at 0.4647 0.7500 0.8564
Au ×4 at 0.5378 0.2500 0.7561
Au ×4 at 0.7827 0.2500 0.9657
Volume 153.6 Å³ per formula unit, formation energy -3.77 eV per formula unit

### PuAu2In
Space group Fm-3m (No. 225), 16 atoms in the conventional cell
Cell: a = 6.961 Å
Pu ×4 at 0.0000 0.5000 0.5000
In ×4 at 0.5000 0.0000 0.0000
Au ×8 at 0.2500 0.7500 0.2500
Volume 84.3 Å³ per formula unit, formation energy -2.12 eV per formula unit
Same arrangement of atoms: YbPmHg2, HoAu2Cd, LiDyHg2, ZrNi2Sn